## Crystal structures (computed, ±6 kJ/mol per atom)

### PtH8O6
Space group P1 (No. 1), 30 atoms in the conventional cell
Cell: a = 5.439 Å, b = 5.462 Å, c = 7.433 Å, α = 89.00 °, β = 85.83 °, γ = 83.81 °
H ×1 at 0.9006 0.2751 0.2471; neighbours 1 O at 0.97 Å
H ×1 at 0.6131 0.9050 0.3304; neighbours 1 O at 0.98 Å
H ×1 at 0.8830 0.6314 0.8392; neighbours 1 O at 1.01 Å
H ×1 at 0.1507 0.4890 0.8254; neighbours 1 O at 0.98 Å
H ×1 at 0.2704 0.8989 0.7566; neighbours 1 O at 0.97 Å
H ×1 at 0.4628 0.4841 0.0016; neighbours 1 O at 1.02 Å
H ×1 at 0.2046 0.3941 0.1024; neighbours 1 O at 1.02 Å
H ×1 at 0.5918 0.7925 0.6061; neighbours 1 O at 1.01 Å
H ×1 at 0.5341 0.5518 0.4987; neighbours 1 O at 1.02 Å
H ×1 at 0.7686 0.6258 0.0926; neighbours 1 O at 0.98 Å
H ×1 at 0.3721 0.2293 0.5871; neighbours 1 O at 0.98 Å
H ×1 at 0.4826 0.1759 0.3330; neighbours 1 O at 1.01 Å
H ×1 at 0.1703 0.8558 0.2017; neighbours 1 O at 0.99 Å
H ×1 at 0.0489 0.9549 0.4766; neighbours 1 O at 0.99 Å
H ×1 at 0.9528 0.0479 0.9754; neighbours 1 O at 0.99 Å
H ×1 at 0.8523 0.1780 0.6972; neighbours 1 O at 0.99 Å
Pt ×1 at 0.0076 0.5085 0.4994; neighbours 6 O at 1.97–2.04 Å
Pt ×1 at 0.5060 0.0105 1.0000; neighbours 6 O at 1.97–2.04 Å
O ×1 at 0.9756 0.4289 0.2454; neighbours 1 H at 0.97 Å, 1 Pt at 1.97 Å
O ×1 at 0.5990 0.0565 0.2566; neighbours 2 H at 0.98–1.01 Å, 1 Pt at 2.04 Å
O ×1 at 0.0419 0.6068 0.7582; neighbours 2 H at 0.98–1.01 Å, 1 Pt at 2.03 Å
O ×1 at 0.4260 0.9725 0.7482; neighbours 1 H at 0.97 Å, 1 Pt at 1.97 Å
O ×1 at 0.3365 0.3605 0.9989; neighbours 2 H at 1.02 Å, 1 Pt at 2.03 Å
O ×1 at 0.6560 0.6800 0.5023; neighbours 2 H at 1.01 Å, 1 Pt at 2.04 Å
O ×1 at 0.6664 0.6688 0.9909; neighbours 1 H at 0.98 Å, 1 Pt at 1.97 Å
O ×1 at 0.3514 0.3504 0.4883; neighbours 1 H at 0.98 Å, 1 Pt at 1.97 Å
O ×1 at 0.1855 0.8785 0.0690; neighbours 1 H at 0.99 Å, 1 Pt at 1.99 Å
O ×1 at 0.1557 0.8141 0.4215; neighbours 1 H at 0.99 Å, 1 Pt at 1.99 Å
O ×1 at 0.8186 0.1506 0.9188; neighbours 1 H at 0.99 Å, 1 Pt at 1.99 Å
O ×1 at 0.8676 0.1948 0.5642; neighbours 1 H at 0.99 Å, 1 Pt at 1.99 Å
Volume 109.5 Å³ per formula unit, formation energy -1380 kJ/mol

### Rb3PuH4O7
Space group P2_1/c (No. 14), 60 atoms in the conventional cell
Cell: a = 6.360 Å, b = 11.167 Å, c = 13.472 Å, β = 116.62 °
Rb ×4 at 0.7374 0.8779 0.9455; neighbours 10 O at 2.82–3.31 Å
Rb ×4 at 0.0076 0.7193 0.2438; neighbours 11 O at 2.84–3.74 Å
Rb ×4 at 0.4606 0.0410 0.6339; neighbours 11 O at 2.93–3.48 Å
Pu ×4 at 0.3686 0.7065 0.5914; neighbours 6 O at 1.87–2.33 Å
H ×4 at 0.7004 0.5153 0.6282; neighbours 1 O at 0.97 Å
H ×4 at 0.0090 0.8868 0.5554; neighbours 1 O at 0.97 Å
H ×4 at 0.9222 0.5408 0.7911; neighbours 1 O at 0.99 Å
H ×4 at 0.0635 0.5769 0.9169; neighbours 1 O at 1.00 Å
O ×4 at 0.4838 0.7933 0.7258; neighbours 1 Pu at 1.89 Å, 5 Rb at 2.82–3.32 Å
O ×4 at 0.1950 0.6093 0.6413; neighbours 1 Pu at 1.87 Å, 4 Rb at 2.91–2.95 Å
O ×4 at 0.2565 0.6167 0.4585; neighbours 1 Pu at 1.89 Å, 4 Rb at 2.84–3.23 Å
O ×4 at 0.5421 0.8041 0.5420; neighbours 1 Pu at 1.87 Å, 4 Rb at 2.93–3.06 Å
O ×4 at 0.6829 0.5757 0.6755; neighbours 1 H at 0.97 Å, 1 Pu at 2.32 Å, 5 Rb at 2.94–3.74 Å
O ×4 at 0.0444 0.8336 0.5082; neighbours 1 H at 0.97 Å, 1 Pu at 2.33 Å, 5 Rb at 2.94–3.69 Å
O ×4 at 0.0645 0.5197 0.8602; neighbours 2 H at 0.99 Å, 5 Rb at 2.95–3.48 Å
Volume 213.8 Å³ per formula unit, formation energy -2682 kJ/mol

### RbHO
Space group Cmc2_1 (No. 36), 12 atoms in the conventional cell
Cell: a = 4.088 Å, b = 10.809 Å, c = 4.186 Å
Rb ×4 at 0.5000 0.8618 0.7377; neighbours 7 O at 2.81–3.31 Å
H ×4 at 0.5000 0.5352 0.6067; neighbours 1 O at 0.97 Å
O ×4 at 0.5000 0.6023 0.7602; neighbours 1 H at 0.97 Å, 7 Rb at 2.81–3.31 Å
Volume 46.2 Å³ per formula unit, formation energy -428 kJ/mol

---

## Crystal structures (±5 kJ/mol per atom)

RbHO
Space group P2_1 (No. 4), 6 atoms in the conventional cell
Cell: a = 4.086 Å, b = 4.184 Å, c = 5.776 Å, β = 110.49 °
Rb ×2 at 0.6388 0.7633 0.2768; neighbours 7 O at 2.81–3.32 Å
H ×2 at 0.9648 0.8940 0.9296; neighbours 1 O at 0.97 Å
O ×2 at 0.8960 0.7408 0.7953; neighbours 1 H at 0.97 Å, 7 Rb at 2.81–3.32 Å
Volume 46.3 Å³ per formula unit, formation energy -428 kJ/mol

---

Rb2H8O5
Space group Cc (No. 9), 120 atoms in the conventional cell
Cell: a = 15.432 Å, b = 7.008 Å, c = 14.008 Å, β = 118.51 °
Rb ×4 at 0.7702 0.7949 0.9191; neighbours 7 O at 2.71–3.13 Å
Rb ×4 at 0.8144 0.2748 0.9553; neighbours 9 O at 2.85–3.49 Å
Rb ×4 at 0.9239 0.6676 0.7769; neighbours 8 O at 2.77–3.70 Å
Rb ×4 at 0.6384 0.7970 0.5591; neighbours 10 O at 2.71–3.65 Å
H ×4 at 0.9714 0.0588 0.9297; neighbours 1 O at 0.97 Å
H ×4 at 0.0383 0.3304 0.9969; neighbours 1 O at 1.00 Å
H ×4 at 0.0930 0.1096 0.9126; neighbours 1 O at 0.98 Å
H ×4 at 0.0577 0.3918 0.8969; neighbours 1 O at 1.03 Å
H ×4 at 0.0998 0.0150 0.8184; neighbours 1 O at 0.98 Å
H ×4 at 0.1050 0.5509 0.7999; neighbours 1 O at 0.96 Å
H ×4 at 0.9823 0.4933 0.6165; neighbours 1 O at 1.01 Å
H ×4 at 0.9854 0.9903 0.6703; neighbours 1 O at 0.97 Å
H ×4 at 0.0587 0.7650 0.6434; neighbours 1 O at 0.97 Å
H ×4 at 0.9898 0.0449 0.5370; neighbours 1 O at 1.00 Å
H ×4 at 0.8608 0.0905 0.6402; neighbours 1 O at 0.96 Å
H ×4 at 0.9711 0.2814 0.6397; neighbours 1 O at 0.98 Å
H ×4 at 0.7480 0.3651 0.7325; neighbours 1 O at 0.97 Å
H ×4 at 0.7856 0.0447 0.7067; neighbours 1 O at 1.00 Å
H ×4 at 0.6827 0.1052 0.7012; neighbours 1 O at 1.00 Å
H ×4 at 0.6635 0.5021 0.7163; neighbours 1 O at 0.99 Å
O ×4 at 0.1294 0.0102 0.8980; neighbours 2 H at 0.98 Å, 4 Rb at 2.86–3.68 Å
O ×4 at 0.1197 0.5407 0.8748; neighbours 1 H at 0.96 Å, 4 Rb at 2.71–3.12 Å
O ×4 at 0.5642 0.8656 0.1244; neighbours 1 H at 0.97 Å, 3 Rb at 2.96–3.70 Å
O ×4 at 0.9541 0.9448 0.9561; neighbours 2 H at 0.97–1.00 Å, 4 Rb at 2.83–3.16 Å
O ×4 at 0.0166 0.3047 0.9187; neighbours 2 H at 1.00–1.03 Å, 3 Rb at 3.12–3.42 Å
O ×4 at 0.0432 0.0481 0.6721; neighbours 1 H at 0.97 Å, 1 Rb at 3.15 Å
O ×4 at 0.7351 0.4991 0.7395; neighbours 2 H at 0.97–0.99 Å, 4 Rb at 2.95–3.10 Å
O ×4 at 0.7553 0.0940 0.7506; neighbours 2 H at 1.00 Å, 3 Rb at 2.86–3.19 Å
O ×4 at 0.8355 0.9625 0.6304; neighbours 1 H at 0.96 Å, 4 Rb at 2.77–3.13 Å
O ×4 at 0.9311 0.3960 0.6088; neighbours 2 H at 0.98–1.01 Å, 4 Rb at 2.95–3.65 Å
Volume 166.4 Å³ per formula unit, formation energy -1853 kJ/mol

---

RbHSO2
Space group P-1 (No. 2), 20 atoms in the conventional cell
Cell: a = 5.607 Å, b = 5.950 Å, c = 10.798 Å, α = 83.14 °, β = 89.99 °, γ = 62.09 °
Rb ×2 at 0.2720 0.4600 0.6583; neighbours 7 O at 2.89–3.60 Å, 4 S at 3.37–3.58 Å
Rb ×2 at 0.3454 0.3091 0.0736; neighbours 10 O at 2.92–3.18 Å
H ×2 at 0.5872 0.1018 0.3800; neighbours 1 O at 0.97 Å
H ×2 at 0.3102 0.1035 0.3800; neighbours 1 O at 0.97 Å
S ×2 at 0.0527 0.8935 0.3730; neighbours 1 S at 2.03 Å, 4 Rb at 3.37–3.58 Å
S ×2 at 0.0322 0.9342 0.1835; neighbours 3 O at 1.47 Å, 1 S at 2.03 Å
O ×2 at 0.8938 0.2119 0.1403; neighbours 1 S at 1.47 Å, 4 Rb at 2.92–3.18 Å
O ×2 at 0.3094 0.8121 0.1429; neighbours 1 S at 1.47 Å, 4 Rb at 2.89–3.09 Å
O ×2 at 0.1229 0.1889 0.8569; neighbours 1 S at 1.47 Å, 4 Rb at 2.89–3.09 Å
O ×2 at 0.3932 0.2156 0.3679; neighbours 2 H at 0.97 Å, 5 Rb at 3.15–3.60 Å
Volume 78.9 Å³ per formula unit, formation energy -749 kJ/mol

---

RbHSO4
Space group Pc (No. 7), 56 atoms in the conventional cell
Cell: a = 14.524 Å, b = 4.527 Å, c = 14.610 Å, β = 120.18 °
Rb ×2 at 0.1079 0.9882 0.1903; neighbours 9 O at 2.89–3.16 Å
Rb ×2 at 0.3794 0.4120 0.5351; neighbours 9 O at 2.74–3.47 Å
Rb ×2 at 0.8770 0.6144 0.2906; neighbours 10 O at 2.92–3.29 Å
Rb ×2 at 0.6094 0.1799 0.9486; neighbours 10 O at 2.85–3.76 Å
H ×2 at 0.1249 0.5807 0.5020; neighbours 1 O at 1.00 Å
H ×2 at 0.3275 0.1695 0.7789; neighbours 1 O at 0.99 Å
H ×2 at 0.8227 0.9963 0.0266; neighbours 1 O at 1.00 Å
H ×2 at 0.6346 0.5956 0.7778; neighbours 1 O at 0.99 Å
S ×2 at 0.1327 0.0217 0.4473; neighbours 4 O at 1.45–1.57 Å
S ×2 at 0.3907 0.6017 0.7930; neighbours 4 O at 1.44–1.58 Å
S ×2 at 0.8857 0.5667 0.0372; neighbours 4 O at 1.44–1.58 Å
S ×2 at 0.6339 0.9725 0.6949; neighbours 4 O at 1.45–1.58 Å
O ×2 at 0.0419 0.1150 0.3482; neighbours 1 S at 1.45 Å, 3 Rb at 2.97–3.09 Å
O ×2 at 0.1729 0.2548 0.5275; neighbours 1 S at 1.46 Å, 2 Rb at 3.03–3.16 Å
O ×2 at 0.2167 0.8891 0.4348; neighbours 1 S at 1.45 Å, 3 Rb at 2.98–3.14 Å
O ×2 at 0.0893 0.7769 0.4922; neighbours 1 H at 1.00 Å, 1 S at 1.57 Å, 2 Rb at 2.97–3.10 Å
O ×2 at 0.4638 0.7017 0.9000; neighbours 1 S at 1.45 Å, 3 Rb at 2.85–3.01 Å
O ×2 at 0.4432 0.4469 0.7458; neighbours 1 S at 1.44 Å, 2 Rb at 2.74–2.98 Å
O ×2 at 0.3174 0.3634 0.8046; neighbours 1 H at 0.99 Å, 1 S at 1.58 Å, 3 Rb at 3.08–3.76 Å
O ×2 at 0.3180 0.8342 0.7280; neighbours 1 S at 1.45 Å, 1 Rb at 2.93 Å
O ×2 at 0.9635 0.4770 0.1442; neighbours 1 S at 1.45 Å, 3 Rb at 2.89–3.04 Å
O ×2 at 0.9311 0.7178 0.9823; neighbours 1 S at 1.44 Å, 2 Rb at 2.92–3.08 Å
O ×2 at 0.8124 0.7998 0.0508; neighbours 1 H at 1.00 Å, 1 S at 1.58 Å, 2 Rb at 3.08–3.25 Å
O ×2 at 0.8140 0.3259 0.9767; neighbours 1 S at 1.46 Å, 2 Rb at 2.87–3.29 Å
O ×2 at 0.5323 0.8983 0.6030; neighbours 1 S at 1.45 Å, 3 Rb at 2.92–3.02 Å
O ×2 at 0.6406 0.8088 0.7933; neighbours 1 H at 0.99 Å, 1 S at 1.58 Å, 1 Rb at 3.03 Å
O ×2 at 0.7235 0.8743 0.6847; neighbours 1 S at 1.45 Å, 3 Rb at 2.96–3.04 Å
O ×2 at 0.6426 0.2797 0.7253; neighbours 1 S at 1.45 Å, 3 Rb at 3.08–3.56 Å
Volume 103.8 Å³ per formula unit, formation energy -1178 kJ/mol